Polymorphs of NaZr2N2SCl (computed, ±7 meV/atom)

a) P2_1/c, 113.1 Å³ per formula unit, energy above the lowest 0 meV/atom; a = 10.072 Å, b = 7.260 Å, c = 6.322 Å, β = 101.8 °
   Na (0.507, 0.624, 0.261): 3 Cl at 2.70–2.78 Å, 3 S at 2.73–2.82 Å
   Zr (0.867, 0.867, 0.528): 4 N at 2.14–2.18 Å, 2 S at 2.69–2.73 Å, 1 Cl at 2.92 Å
   Zr (0.128, 0.619, 0.447): 4 N at 2.11–2.16 Å, 1 S at 2.70 Å, 2 Cl at 2.85–2.97 Å
   S (0.690, 0.623, 0.647): 3 Zr at 2.69–2.73 Å, 3 Na at 2.73–2.82 Å
   N (0.088, 0.633, 0.099): 4 Zr at 2.11–2.18 Å
   N (0.087, 0.115, 0.126): 4 Zr at 2.12–2.17 Å
   Cl (0.328, 0.630, 0.863): 3 Na at 2.70–2.78 Å, 3 Zr at 2.85–2.97 Å
b) R3m, 113.9 Å³ per formula unit, energy above the lowest 17 meV/atom; a = 3.638 Å, c = 29.801 Å
   Na (0.667, 0.333, 0.328): 3 S at 2.70 Å, 3 Cl at 2.82 Å
   Zr (0.667, 0.333, 0.128): 4 N at 2.04–2.12 Å, 3 Cl at 2.94 Å
   Zr (0.000, 0.000, 0.215): 4 N at 2.17–2.31 Å, 3 S at 2.70 Å
   S (0.333, 0.667, 0.271): 3 Zr at 2.70 Å, 3 Na at 2.70 Å
   N (0.667, 0.333, 0.196): 4 Zr at 2.04–2.17 Å
   N (0.000, 0.000, 0.137): 4 Zr at 2.12–2.31 Å
   Cl (0.333, 0.667, 0.058): 3 Na at 2.82 Å, 3 Zr at 2.94 Å


Polymorphs of Nb (±0.6 kJ/mol)

1) Imma, 18.3 Å³ per formula unit, relative energy 16.8 kJ/mol
   Nb: 15 Nb at 2.83–3.91 Å
   Nb: 14 Nb at 2.92–3.37 Å
   Nb: 13 Nb at 2.52–3.37 Å
   Nb: 12 Nb at 2.53–2.98 Å

2) Im-3m, 17.8 Å³ per formula unit, relative energy 0.0 kJ/mol
   Nb: 14 Nb at 2.85–3.29 Å